Crystal structures (calculated, ±0.05 eV/atom)

### NaH8NSO6
Space group P2_12_12_1 (No. 19), 68 atoms in the conventional cell
Cell: a = 6.247 Å, b = 8.058 Å, c = 12.686 Å
Na ×4 at 0.4144 0.2678 0.9868
H ×4 at 0.2363 0.9025 0.6528
H ×4 at 0.2944 0.7281 0.6955
H ×4 at 0.8757 0.5997 0.6752
H ×4 at 0.8435 0.4730 0.5870
H ×4 at 0.3604 0.4232 0.7173
H ×4 at 0.3675 0.4120 0.5845
H ×4 at 0.5030 0.2719 0.6564
H ×4 at 0.2403 0.2649 0.6538
S ×4 at 0.8775 0.1022 0.6191
N ×4 at 0.8685 0.1551 0.3466
O ×4 at 0.6902 0.0956 0.6910
O ×4 at 0.0753 0.0792 0.6824
O ×4 at 0.8846 0.2627 0.5658
O ×4 at 0.6389 0.0323 0.0407
O ×4 at 0.1916 0.2007 0.1340
O ×4 at 0.1648 0.0918 0.8986
Volume 159.6 Å³ per formula unit, formation energy -1.230 eV/atom

---

### Na3H6NS2O10
Space group Cmc2_1 (No. 36), 88 atoms in the conventional cell
Cell: a = 14.016 Å, b = 10.976 Å, c = 5.854 Å
Na ×8 at 0.3614 0.3573 0.0036
Na ×4 at 0.5000 0.0935 0.0372
H ×8 at 0.7119 0.4315 0.3764
H ×8 at 0.2150 0.5202 0.2810
H ×4 at 0.5000 0.5871 0.1749
H ×4 at 0.5000 0.4549 0.2664
S ×8 at 0.3970 0.1941 0.5172
N ×4 at 0.5000 0.2716 0.4488
O ×4 at 0.5000 0.2933 0.2115
O ×8 at 0.9018 0.5750 0.4072
O ×8 at 0.3219 0.2685 0.4230
O ×8 at 0.3979 0.1885 0.7639
O ×8 at 0.2815 0.5028 0.7669
O ×4 at 0.5000 0.5404 0.3156
Volume 225.2 Å³ per formula unit, formation energy -1.380 eV/atom

---

### NaV5H18N2O19
Space group P-1 (No. 2), 90 atoms in the conventional cell
Cell: a = 8.369 Å, b = 10.317 Å, c = 11.278 Å, α = 69.09 °, β = 87.56 °, γ = 66.82 °
Na ×2 at 0.4312 0.1671 0.8822
V ×2 at 0.9712 0.7059 0.7583
V ×2 at 0.8074 0.9980 0.5194
V ×2 at 0.0289 0.9947 0.7391
V ×2 at 0.8725 0.2860 0.4983
V ×2 at 0.6652 0.2863 0.2784
H ×2 at 0.0978 0.4256 0.7159
H ×2 at 0.0760 0.2760 0.7483
H ×2 at 0.6511 0.5672 0.0757
H ×2 at 0.1545 0.7544 0.1137
H ×2 at 0.5781 0.6787 0.9377
H ×2 at 0.5797 0.9581 0.7281
H ×2 at 0.6366 0.2578 0.6757
H ×2 at 0.4049 0.9572 0.7742
H ×2 at 0.7569 0.7757 0.4400
H ×2 at 0.4979 0.4186 0.6636
H ×2 at 0.3375 0.6744 0.0510
H ×2 at 0.5867 0.7677 0.5208
H ×2 at 0.7809 0.9388 0.9278
H ×2 at 0.2116 0.5795 0.1134
H ×2 at 0.7559 0.6065 0.5303
H ×2 at 0.6193 0.7141 0.3954
H ×2 at 0.7998 0.9724 0.0471
H ×2 at 0.1377 0.7298 0.9770
N ×2 at 0.6803 0.7154 0.4719
N ×2 at 0.2105 0.6844 0.0640
O ×2 at 0.7585 0.8696 0.6405
O ×2 at 0.0681 0.8765 0.6038
O ×2 at 0.9424 0.8591 0.8257
O ×2 at 0.0156 0.6297 0.6311
O ×2 at 0.8891 0.6017 0.8578
O ×2 at 0.7936 0.3819 0.1810
O ×2 at 0.6189 0.1260 0.4266
O ×2 at 0.8937 0.8797 0.4170
O ×2 at 0.8152 0.1185 0.6150
O ×2 at 0.9961 0.1000 0.8239
O ×2 at 0.7441 0.1349 0.2100
O ×2 at 0.8430 0.3850 0.5867
O ×2 at 0.6665 0.3682 0.4027
O ×2 at 0.4685 0.3856 0.2099
O ×2 at 0.7130 0.9846 0.9855
O ×2 at 0.4847 0.0055 0.7710
O ×2 at 0.5304 0.3106 0.7072
O ×2 at 0.1526 0.3176 0.7664
O ×2 at 0.5589 0.6652 0.0255
Volume 415.4 Å³ per formula unit, formation energy -1.525 eV/atom

---

### Na3H30SbN10S3
Space group P2_1/c (No. 14), 188 atoms in the conventional cell
Cell: a = 9.705 Å, b = 6.048 Å, c = 33.023 Å, β = 91.67 °
Na ×4 at 0.4433 0.9920 0.4128
Na ×4 at 0.0927 0.0523 0.3201
Na ×4 at 0.0459 0.9720 0.4461
Sb ×4 at 0.1883 0.4686 0.3968
H ×4 at 0.4653 0.2408 0.0069
H ×4 at 0.4856 0.6249 0.3555
H ×4 at 0.4713 0.2869 0.2407
H ×4 at 0.4285 0.3298 0.1636
H ×4 at 0.4358 0.8290 0.1049
H ×4 at 0.4090 0.7939 0.1825
H ×4 at 0.4031 0.6157 0.4710
H ×4 at 0.3852 0.8799 0.0587
H ×4 at 0.3590 0.1792 0.1281
H ×4 at 0.3868 0.8654 0.4889
H ×4 at 0.3511 0.1093 0.2291
H ×4 at 0.3320 0.2835 0.2664
H ×4 at 0.3217 0.6065 0.2061
H ×4 at 0.3341 0.9028 0.3080
H ×4 at 0.2742 0.7898 0.0911
H ×4 at 0.2895 0.7887 0.2645
H ×4 at 0.2881 0.6429 0.3066
H ×4 at 0.2417 0.7820 0.1758
H ×4 at 0.2514 0.3589 0.0743
H ×4 at 0.1985 0.2321 0.0332
H ×4 at 0.1761 0.7054 0.0265
H ×4 at 0.1948 0.2873 0.1879
H ×4 at 0.1542 0.1368 0.0775
H ×4 at 0.1266 0.4030 0.1474
H ×4 at 0.1591 0.6016 0.4925
H ×4 at 0.0886 0.1472 0.1580
H ×4 at 0.0569 0.3417 0.2427
H ×4 at 0.0303 0.8327 0.0204
H ×4 at 0.0759 0.8613 0.2290
H ×4 at 0.0672 0.4805 0.2849
S ×4 at 0.3335 0.2895 0.3488
S ×4 at 0.2586 0.2737 0.4575
S ×4 at 0.0309 0.7931 0.1162
N ×4 at 0.4488 0.2518 0.1372
N ×4 at 0.4519 0.7645 0.4740
N ×4 at 0.3729 0.7726 0.0819
N ×4 at 0.3674 0.2690 0.2378
N ×4 at 0.3195 0.7676 0.1971
N ×4 at 0.2673 0.7946 0.2944
N ×4 at 0.1697 0.2780 0.0614
N ×4 at 0.1098 0.7668 0.0050
N ×4 at 0.1065 0.2989 0.1707
N ×4 at 0.0279 0.3409 0.2720
Volume 484.4 Å³ per formula unit, formation energy -0.420 eV/atom

---

### Na2SnH12N6
Space group P1 (No. 1), 21 atoms in the conventional cell
Cell: a = 5.616 Å, b = 6.432 Å, c = 7.037 Å, α = 82.88 °, β = 70.97 °, γ = 80.14 °
Na ×1 at 0.3333 0.3941 0.1033
Na ×1 at 0.9626 0.6701 0.6216
Sn ×1 at 0.8978 0.9415 0.0242
H ×1 at 0.7676 0.5979 0.2261
H ×1 at 0.5014 0.5499 0.7290
H ×1 at 0.4457 0.6395 0.7956
H ×1 at 0.3836 0.3175 0.4601
H ×1 at 0.9614 0.2125 0.7353
H ×1 at 0.5104 0.3428 0.3942
H ×1 at 0.3341 0.8894 0.5121
H ×1 at 0.4800 0.0613 0.7585
H ×1 at 0.9640 0.2714 0.4149
H ×1 at 0.3099 0.8505 0.4252
H ×1 at 0.5704 0.0415 0.6559
H ×1 at 0.0041 0.1554 0.4053
N ×1 at 0.8387 0.6251 0.3376
N ×1 at 0.8531 0.8512 0.3367
N ×1 at 0.0876 0.6996 0.2434
N ×1 at 0.0505 0.2391 0.9893
N ×1 at 0.9666 0.3338 0.8164
N ×1 at 0.7771 0.3158 0.0155
Volume 236.1 Å³ per formula unit, formation energy 0.331 eV/atom

---

### Nd6H40N8O49
Space group P2_1/c (No. 14), 206 atoms in the conventional cell
Cell: a = 12.208 Å, b = 10.293 Å, c = 18.967 Å, β = 123.06 °
Nd ×4 at 0.3805 0.1154 0.8577
Nd ×4 at 0.2686 0.9609 0.9841
Nd ×4 at 0.4753 0.7877 0.9274
H ×4 at 0.6117 0.3014 0.9597
H ×4 at 0.2013 0.8875 0.8107
H ×4 at 0.5600 0.9562 0.8351
H ×4 at 0.2429 0.2398 0.9303
H ×4 at 0.3168 0.0653 0.6756
H ×4 at 0.2334 0.9662 0.6894
H ×4 at 0.0840 0.1252 0.7757
H ×4 at 0.1022 0.2540 0.7448
H ×4 at 0.2106 0.8865 0.1252
H ×4 at 0.2217 0.7538 0.0921
H ×4 at 0.0758 0.7228 0.9241
H ×4 at 0.1751 0.6967 0.8968
H ×4 at 0.1189 0.1082 0.0545
H ×4 at 0.2071 0.2169 0.0547
H ×4 at 0.3224 0.5352 0.9090
H ×4 at 0.2403 0.5822 0.8163
H ×4 at 0.4288 0.7673 0.7543
H ×4 at 0.3771 0.6409 0.7674
H ×4 at 0.9975 0.6381 0.0052
H ×4 at 0.9470 0.5692 0.9209
N ×4 at 0.4037 0.3692 0.7856
N ×4 at 0.9692 0.0198 0.8619
N ×4 at 0.6410 0.5479 0.9409
N ×4 at 0.9947 0.6309 0.1416
O ×4 at 0.3448 0.3641 0.8228
O ×4 at 0.4480 0.2644 0.7761
O ×4 at 0.4196 0.4725 0.7593
O ×4 at 0.0586 0.0492 0.8507
O ×4 at 0.0010 0.9586 0.9271
O ×4 at 0.8542 0.0518 0.8102
O ×4 at 0.5837 0.5570 0.9797
O ×4 at 0.6412 0.6468 0.9018
O ×4 at 0.6922 0.4456 0.9402
O ×4 at 0.0330 0.6480 0.2162
O ×4 at 0.0774 0.6105 0.1214
O ×4 at 0.8768 0.6325 0.0850
O ×2 at 0.5000 0.0000 0.0000
O ×4 at 0.5775 0.2222 0.9681
O ×4 at 0.2807 0.9181 0.8611
O ×4 at 0.5472 0.9644 0.8809
O ×4 at 0.3118 0.1758 0.9496
O ×4 at 0.3100 0.0219 0.7184
O ×4 at 0.1354 0.1664 0.7570
O ×4 at 0.2336 0.8455 0.0888
O ×4 at 0.1335 0.7642 0.9097
O ×4 at 0.1877 0.1254 0.0447
O ×4 at 0.2894 0.6125 0.8741
O ×4 at 0.3775 0.7341 0.7754
O ×4 at 0.9669 0.6542 0.9468
Volume 998.7 Å³ per formula unit, formation energy -1.327 eV/atom


Crystal structures (±5 kJ/mol per atom)

Rb2NdH8N5O19
Space group Cc (No. 9), 140 atoms in the conventional cell
Cell: a = 10.921 Å, b = 8.817 Å, c = 17.618 Å, β = 101.98 °
Rb ×4 at 0.4662 0.6025 0.3695
Rb ×4 at 0.5508 0.1082 0.4220
Nd ×4 at 0.2482 0.0611 0.6018
H ×4 at 0.4619 0.6373 0.5758
H ×4 at 0.4669 0.4664 0.5568
H ×4 at 0.5324 0.1405 0.6296
H ×4 at 0.5330 0.9663 0.6399
H ×4 at 0.6425 0.1329 0.8185
H ×4 at 0.5239 0.0959 0.7581
H ×4 at 0.5359 0.6454 0.7653
H ×4 at 0.4264 0.7572 0.7658
N ×4 at 0.7421 0.2116 0.5989
N ×4 at 0.7370 0.1613 0.1988
N ×4 at 0.2665 0.0978 0.9512
N ×4 at 0.2331 0.0498 0.2625
N ×4 at 0.7729 0.1839 0.9881
O ×4 at 0.7297 0.0775 0.5809
O ×4 at 0.3425 0.2178 0.0983
O ×4 at 0.6537 0.7132 0.1169
O ×4 at 0.7320 0.0544 0.2420
O ×4 at 0.3325 0.7447 0.2064
O ×4 at 0.6456 0.1952 0.1440
O ×4 at 0.2818 0.1871 0.9008
O ×4 at 0.1643 0.0936 0.9746
O ×4 at 0.3505 0.0080 0.9835
O ×4 at 0.2239 0.1048 0.3247
O ×4 at 0.1470 0.9711 0.2219
O ×4 at 0.3293 0.0693 0.2344
O ×4 at 0.7840 0.0903 0.9383
O ×4 at 0.6730 0.2563 0.9854
O ×4 at 0.3622 0.7119 0.0446
O ×4 at 0.5140 0.5604 0.5589
O ×4 at 0.4826 0.0567 0.6426
O ×4 at 0.5533 0.1221 0.8121
O ×4 at 0.4818 0.6856 0.7975
Volume 414.9 Å³ per formula unit, formation energy -3636 kJ/mol

---

NdH10N3S3O11
Space group P-1 (No. 2), 56 atoms in the conventional cell
Cell: a = 7.801 Å, b = 9.054 Å, c = 9.184 Å, α = 118.08 °, β = 94.92 °, γ = 91.87 °
Nd ×2 at 0.7794 0.6214 0.7836
H ×2 at 0.7997 0.5508 0.2486
H ×2 at 0.8640 0.7536 0.3787
H ×2 at 0.3179 0.8982 0.3251
H ×2 at 0.1210 0.9682 0.3228
H ×2 at 0.6175 0.2174 0.2349
H ×2 at 0.6098 0.1025 0.3309
H ×2 at 0.7229 0.9779 0.8628
H ×2 at 0.7016 0.9777 0.0332
H ×2 at 0.4946 0.6581 0.0110
H ×2 at 0.6712 0.6800 0.1209
S ×2 at 0.6037 0.6779 0.4168
S ×2 at 0.1404 0.7213 0.1054
S ×2 at 0.8657 0.2361 0.3791
N ×2 at 0.7622 0.6696 0.3073
N ×2 at 0.2164 0.9079 0.2528
N ×2 at 0.6831 0.1375 0.2639
O ×2 at 0.5058 0.8142 0.4275
O ×2 at 0.4891 0.4880 0.6800
O ×2 at 0.6757 0.7079 0.5809
O ×2 at 0.9734 0.7504 0.0449
O ×2 at 0.2637 0.6687 0.9853
O ×2 at 0.8785 0.3919 0.8231
O ×2 at 0.9376 0.1234 0.4338
O ×2 at 0.8295 0.3962 0.5151
O ×2 at 0.0356 0.7362 0.7347
O ×2 at 0.6951 0.9071 0.9131
O ×2 at 0.6194 0.6652 0.0135
Volume 284.1 Å³ per formula unit, formation energy -3429 kJ/mol

---

NdH12NS2O12
Space group P2_1/c (No. 14), 112 atoms in the conventional cell
Cell: a = 6.646 Å, b = 18.953 Å, c = 8.668 Å, β = 98.04 °
Nd ×4 at 0.3483 0.1208 0.7094
H ×4 at 0.1581 0.8210 0.6914
H ×4 at 0.0306 0.7270 0.0451
H ×4 at 0.3264 0.9703 0.5716
H ×4 at 0.7780 0.9382 0.6307
H ×4 at 0.7422 0.4594 0.7648
H ×4 at 0.3658 0.4086 0.5511
H ×4 at 0.6908 0.8646 0.6540
H ×4 at 0.7865 0.2358 0.8257
H ×4 at 0.2567 0.4784 0.5019
H ×4 at 0.2756 0.7918 0.5426
H ×4 at 0.0225 0.5789 0.3379
H ×4 at 0.7971 0.3872 0.5557
S ×4 at 0.1913 0.5770 0.7607
S ×4 at 0.6208 0.7264 0.4212
N ×4 at 0.8315 0.2194 0.3863
O ×4 at 0.1915 0.2640 0.1043
O ×4 at 0.1454 0.8942 0.8354
O ×4 at 0.4155 0.1642 0.1789
O ×4 at 0.3669 0.2060 0.9149
O ×4 at 0.2497 0.1067 0.4217
O ×4 at 0.7071 0.1165 0.8552
O ×4 at 0.9857 0.3834 0.2041
O ×4 at 0.6753 0.9390 0.0387
O ×4 at 0.6956 0.4950 0.8334
O ×4 at 0.3465 0.9267 0.4012
O ×4 at 0.4539 0.7214 0.8839
O ×4 at 0.1362 0.5062 0.7031
Volume 270.3 Å³ per formula unit, formation energy -3965 kJ/mol

---

NdH4NS2O8
Space group P2_1/c (No. 14), 64 atoms in the conventional cell
Cell: a = 8.736 Å, b = 7.130 Å, c = 10.760 Å, β = 91.74 °
Nd ×4 at 0.9468 0.3288 0.6514
H ×4 at 0.6599 0.5655 0.8577
H ×4 at 0.5290 0.6351 0.7512
H ×4 at 0.5934 0.7867 0.8604
H ×4 at 0.5204 0.1101 0.6027
S ×4 at 0.8209 0.8330 0.6117
S ×4 at 0.7322 0.1643 0.9142
N ×4 at 0.5667 0.6492 0.8418
O ×4 at 0.8988 0.9898 0.6824
O ×4 at 0.8832 0.6725 0.9869
O ×4 at 0.8705 0.6649 0.6875
O ×4 at 0.8733 0.0502 0.9416
O ×4 at 0.7655 0.3052 0.8179
O ×4 at 0.7080 0.2400 0.5337
O ×4 at 0.6573 0.8502 0.6082
O ×4 at 0.6059 0.0456 0.8756
Volume 167.5 Å³ per formula unit, formation energy -2680 kJ/mol